Relaxed crystal structures (computed, ±0.05 eV/atom)

Tc2O5F4
Space group P2_1/c (No. 14), 44 atoms in the conventional cell
Cell: a = 8.091 Å, b = 14.595 Å, c = 5.271 Å, β = 90.70 °
Tc ×4 at 0.8740 0.8749 0.3219; neighbours 3 O at 1.68 Å, 1 F at 1.85 Å
Tc ×4 at 0.3724 0.6444 0.4811; neighbours 2 O at 1.66 Å, 4 F at 1.84–2.10 Å
O ×4 at 0.3857 0.9066 0.7014; neighbours 1 Tc at 1.66 Å
O ×4 at 0.6066 0.4430 0.3199; neighbours 1 Tc at 1.66 Å
O ×4 at 0.1466 0.0554 0.9304; neighbours 1 Tc at 1.68 Å
O ×4 at 0.7103 0.6057 0.0075; neighbours 1 Tc at 1.68 Å
O ×4 at 0.0470 0.9047 0.4817; neighbours 1 Tc at 1.68 Å
F ×4 at 0.5868 0.6869 0.5085; neighbours 1 Tc at 1.85 Å
F ×4 at 0.1159 0.2459 0.7804; neighbours 1 Tc at 1.85 Å
F ×4 at 0.1464 0.8432 0.9884; neighbours 1 Tc at 1.84 Å
F ×4 at 0.6526 0.2697 0.2032; neighbours 2 Tc at 2.08–2.10 Å
Volume 155.6 Å³ per formula unit, formation energy -1.581 eV/atom

---

ErPdGe
Space group Imm2 (No. 44), 36 atoms in the conventional cell
Cell: a = 4.335 Å, b = 20.570 Å, c = 7.499 Å
Er ×2 at 0.5000 0.0000 0.0319; neighbours 6 Ge at 3.05–3.14 Å, 6 Pd at 3.06–3.08 Å, 6 Er at 3.48–4.34 Å
Er ×4 at 0.0000 0.8333 0.5341; neighbours 6 Pd at 2.91–3.15 Å, 6 Ge at 2.99–3.21 Å, 6 Er at 3.47–4.34 Å
Er ×2 at 0.5000 0.5000 0.9527; neighbours 6 Ge at 2.95 Å, 6 Pd at 3.16–3.19 Å, 6 Er at 3.48–4.34 Å
Er ×4 at 0.0000 0.6671 0.4583; neighbours 6 Pd at 2.99–3.08 Å, 6 Ge at 3.03–3.17 Å, 6 Er at 3.47–4.34 Å
Ge ×4 at 0.0000 0.5656 0.1530; neighbours 3 Pd at 2.52–2.57 Å, 1 Ge at 2.70 Å, 6 Er at 2.96–3.14 Å
Ge ×4 at 0.0000 0.7360 0.8369; neighbours 4 Pd at 2.52–2.71 Å, 6 Er at 2.99–3.17 Å
Ge ×4 at 0.0000 0.9060 0.1559; neighbours 4 Pd at 2.53–2.86 Å, 6 Er at 2.95–3.21 Å
Pd ×4 at 0.0000 0.6042 0.8268; neighbours 4 Ge at 2.53–2.71 Å, 6 Er at 2.96–3.19 Å
Pd ×4 at 0.0000 0.7671 0.1661; neighbours 4 Ge at 2.52–2.86 Å, 6 Er at 2.99–3.15 Å
Pd ×4 at 0.0000 0.9275 0.8236; neighbours 3 Ge at 2.52 Å, 6 Er at 2.91–3.16 Å, 1 Pd at 2.98 Å
Volume 55.7 Å³ per formula unit, formation energy -1.089 eV/atom

---

La4Al2O9
Space group P2_1/c (No. 14), 60 atoms in the conventional cell
Cell: a = 7.913 Å, b = 11.043 Å, c = 11.422 Å, β = 109.81 °
La ×4 at 0.0279 0.9188 0.8119; neighbours 6 O at 2.37–2.50 Å
La ×4 at 0.1636 0.1254 0.5832; neighbours 7 O at 2.42–2.75 Å
La ×4 at 0.3338 0.6260 0.9265; neighbours 8 O at 2.39–2.87 Å
La ×4 at 0.4755 0.4046 0.7085; neighbours 7 O at 2.34–2.61 Å
Al ×4 at 0.2276 0.6954 0.6307; neighbours 4 O at 1.74–1.77 Å
Al ×4 at 0.3497 0.1934 0.8772; neighbours 4 O at 1.75–1.76 Å
O ×4 at 0.0858 0.7666 0.9821; neighbours 1 Al at 1.74 Å, 3 La at 2.42–2.74 Å
O ×4 at 0.0748 0.4996 0.8936; neighbours 4 La at 2.38–2.46 Å
O ×4 at 0.2199 0.2839 0.7522; neighbours 1 Al at 1.76 Å, 3 La at 2.37–2.61 Å
O ×4 at 0.2315 0.7827 0.7612; neighbours 1 Al at 1.77 Å, 3 La at 2.41–2.60 Å
O ×4 at 0.2207 0.5439 0.6729; neighbours 1 Al at 1.75 Å, 3 La at 2.46–2.87 Å
O ×4 at 0.2969 0.0440 0.8250; neighbours 1 Al at 1.76 Å, 3 La at 2.50–2.75 Å
O ×4 at 0.3630 0.2711 0.5291; neighbours 1 Al at 1.75 Å, 3 La at 2.43–2.79 Å
O ×4 at 0.4365 0.7399 0.6218; neighbours 2 Al at 1.76 Å, 2 La at 2.57 Å
O ×4 at 0.5702 0.5084 0.8980; neighbours 4 La at 2.34–2.42 Å
Volume 234.7 Å³ per formula unit, formation energy -3.705 eV/atom

---

Mg4SiSn
Space group F-43m (No. 216), 24 atoms in the conventional cell
Cell: a = 8.058 Å
Mg ×16 at 0.6253 0.6253 0.1253; neighbours 6 Mg at 2.84 Å, 3 Sn at 3.34 Å
Si ×4 at 0.0000 0.5000 0.0000
Sn ×4 at 0.7500 0.7500 0.7500; neighbours 12 Mg at 3.34 Å
Volume 130.8 Å³ per formula unit, formation energy 0.240 eV/atom